# Crystal structures (calculated, ±0.05 eV/atom)

### Li4CoCu3P4O16
Space group Pm (No. 6), 28 atoms in the conventional cell
Cell: a = 4.670 Å, b = 6.028 Å, c = 9.836 Å, β = 90.87 °
Li ×2; neighbours 6 O at 2.06–2.19 Å
Li ×2; neighbours 6 O at 2.07–2.23 Å
Co ×1; neighbours 6 O at 2.03–2.17 Å
Cu ×1; neighbours 6 O at 1.95–2.33 Å
Cu ×1; neighbours 6 O at 1.92–2.34 Å
Cu ×1; neighbours 6 O at 1.94–2.31 Å
P ×1; neighbours 4 O at 1.53 Å
P ×1; neighbours 4 O at 1.52–1.55 Å
P ×1; neighbours 4 O at 1.53–1.55 Å
P ×1; neighbours 4 O at 1.53 Å
O ×1; neighbours 1 P at 1.54 Å, 1 Co at 2.03 Å, 2 Li at 2.10 Å
O ×2; neighbours 1 P at 1.54 Å, 2 Cu at 1.99–2.31 Å, 1 Li at 2.10 Å
O ×1; neighbours 1 P at 1.53 Å, 1 Cu at 1.97 Å, 2 Li at 2.23 Å
O ×1; neighbours 1 P at 1.53 Å, 1 Cu at 2.02 Å, 2 Li at 2.15 Å
O ×2; neighbours 1 P at 1.55 Å, 1 Cu at 2.04 Å, 1 Li at 2.15 Å, 1 Co at 2.17 Å
O ×1; neighbours 1 P at 1.54 Å, 1 Cu at 1.94 Å, 2 Li at 2.13 Å
O ×1; neighbours 1 P at 1.55 Å, 1 Cu at 1.92 Å, 2 Li at 2.19 Å
O ×2; neighbours 1 P at 1.54 Å, 2 Cu at 2.01–2.33 Å, 1 Li at 2.06 Å
O ×1; neighbours 1 P at 1.52 Å, 1 Co at 2.12 Å, 2 Li at 2.14 Å
O ×1; neighbours 1 P at 1.53 Å, 1 Cu at 2.00 Å, 2 Li at 2.16 Å
O ×2; neighbours 1 P at 1.54 Å, 1 Co at 2.07 Å, 1 Li at 2.07 Å, 1 Cu at 2.34 Å
O ×1; neighbours 1 P at 1.55 Å, 1 Cu at 1.95 Å, 2 Li at 2.17 Å
Volume 276.9 Å³ per formula unit, formation energy -2.184 eV/atom

### CeSi3N5
Space group P2_12_12_1 (No. 19), 36 atoms in the conventional cell
Cell: a = 4.777 Å, b = 7.809 Å, c = 11.180 Å
Ce ×4; neighbours 9 N at 2.41–3.12 Å
Si ×4; neighbours 4 N at 1.67–1.77 Å
Si ×4; neighbours 4 N at 1.69–1.79 Å
Si ×4; neighbours 4 N at 1.69–1.76 Å
N ×4; neighbours 2 Si at 1.69–1.71 Å, 2 Ce at 2.63–2.81 Å
N ×4; neighbours 2 Si at 1.69 Å, 2 Ce at 2.41–2.68 Å
N ×4; neighbours 3 Si at 1.76–1.79 Å, 2 Ce at 3.05–3.12 Å
N ×4; neighbours 3 Si at 1.74–1.76 Å, 1 Ce at 2.81 Å
N ×4; neighbours 2 Si at 1.67 Å, 2 Ce at 2.54–2.86 Å
Volume 104.3 Å³ per formula unit, formation energy -1.409 eV/atom

### KGe3As3
Space group Pnma (No. 62), 28 atoms in the conventional cell
Cell: a = 9.798 Å, b = 3.808 Å, c = 18.727 Å
K ×4; neighbours 7 As at 3.31–3.89 Å, 2 Ge at 3.52 Å, 2 K at 3.81 Å
Ge ×4; neighbours 4 As at 2.41–2.45 Å
Ge ×4; neighbours 3 As at 2.48 Å, 1 Ge at 2.56 Å
Ge ×4; neighbours 2 As at 2.53 Å, 1 Ge at 2.56 Å, 2 K at 3.52 Å
As ×4; neighbours 3 Ge at 2.45–2.48 Å, 3 K at 3.54–3.88 Å
As ×4; neighbours 3 Ge at 2.41–2.53 Å, 3 K at 3.32–3.89 Å
As ×4; neighbours 3 Ge at 2.41–2.48 Å, 1 K at 3.31 Å
Volume 174.7 Å³ per formula unit, formation energy -0.226 eV/atom

### LiSiNO
Space group Pca2_1 (No. 29), 16 atoms in the conventional cell
Cell: a = 5.171 Å, b = 6.328 Å, c = 4.730 Å
Li ×4; neighbours 3 O at 1.89–1.96 Å, 1 N at 2.30 Å
Si ×4; neighbours 1 O at 1.59 Å, 3 N at 1.74 Å
N ×4; neighbours 3 Si at 1.74 Å, 1 Li at 2.30 Å
O ×4; neighbours 1 Si at 1.59 Å, 3 Li at 1.89–1.96 Å
Volume 38.7 Å³ per formula unit, formation energy -2.095 eV/atom